Crystal structures (computed, ±0.05 eV/atom)

### Ba3Ir3N5
Space group P-1 (No. 2), 22 atoms in the conventional cell
Cell: a = 6.825 Å, b = 7.986 Å, c = 8.792 Å, α = 67.27 °, β = 67.86 °, γ = 80.28 °
Ba ×2 at 0.8848 0.4153 0.3787
Ba ×2 at 0.2439 0.8431 0.1222
Ba ×2 at 0.5018 0.6996 0.7445
Ir ×2 at 0.2114 0.3146 0.0224
Ir ×2 at 0.8450 0.0005 0.4171
Ir ×2 at 0.6282 0.8226 0.3272
N ×2 at 0.0304 0.1410 0.1914
N ×2 at 0.8787 0.7424 0.4007
N ×2 at 0.2354 0.5057 0.0825
N ×2 at 0.3624 0.9306 0.4075
N ×2 at 0.6135 0.6630 0.2129
Volume 204.6 Å³ per formula unit, formation energy -0.077 eV/atom

### Ba3Ir2N4
Space group P1 (No. 1), 18 atoms in the conventional cell
Cell: a = 5.977 Å, b = 7.701 Å, c = 8.198 Å, α = 94.09 °, β = 98.33 °, γ = 94.18 °
Ba ×1 at 0.0264 0.2716 0.0056
Ba ×1 at 0.4233 0.0510 0.7661
Ba ×1 at 0.9095 0.7458 0.9138
Ba ×1 at 0.5225 0.9522 0.2607
Ba ×1 at 0.7404 0.3629 0.5904
Ba ×1 at 0.2292 0.5934 0.4638
Ir ×1 at 0.5716 0.3610 0.1626
Ir ×1 at 0.9076 0.9237 0.5560
Ir ×1 at 0.3984 0.5558 0.9098
Ir ×1 at 0.0947 0.1582 0.3654
N ×1 at 0.6355 0.4020 0.9401
N ×1 at 0.8922 0.0485 0.7592
N ×1 at 0.4269 0.7952 0.9585
N ×1 at 0.1808 0.9409 0.4537
N ×1 at 0.8548 0.3206 0.2960
N ×1 at 0.6978 0.7359 0.5257
N ×1 at 0.1318 0.4950 0.7648
N ×1 at 0.3566 0.2864 0.3077
Volume 185.5 Å³ per formula unit, formation energy -0.232 eV/atom


Crystal structure (±0.05 eV per atom)

Ba4IrN4
Space group P-1 (No. 2), 18 atoms in the conventional cell
Cell: a = 6.741 Å, b = 7.158 Å, c = 9.613 Å, α = 70.59 °, β = 74.29 °, γ = 69.53 °
Ba ×2 at 0.3965 0.1807 0.8447; neighbours 6 N at 2.85–3.01 Å
Ba ×2 at 0.8180 0.3089 0.9793; neighbours 6 N at 2.63–3.16 Å
Ba ×2 at 0.5531 0.2391 0.3660; neighbours 4 N at 2.56–2.99 Å
Ba ×2 at 0.0455 0.7681 0.4335; neighbours 4 N at 2.62–3.04 Å
Ir ×2 at 0.1631 0.2049 0.2168; neighbours 4 N at 1.83–2.06 Å
N ×2 at 0.2980 0.9951 0.3963; neighbours 1 Ir at 2.06 Å, 5 Ba at 2.56–2.95 Å
N ×2 at 0.1540 0.9883 0.1389; neighbours 1 Ir at 1.96 Å, 5 Ba at 2.66–3.01 Å
N ×2 at 0.4356 0.2579 0.1068; neighbours 1 Ir at 1.95 Å, 5 Ba at 2.63–2.93 Å
N ×2 at 0.0783 0.5781 0.7626; neighbours 1 Ir at 1.83 Å, 5 Ba at 2.91–3.16 Å
Volume 201.8 Å³ per formula unit, formation energy −2.73 eV per formula unit